Relaxed crystal structure (calculated, ±0.007 eV per atom)

C
Space group Pnnm (No. 58), 120 atoms in the conventional cell
Cell: a = 8.161 Å, b = 14.044 Å, c = 9.570 Å
C ×8 at 0.6506 0.1472 0.7841; neighbours 3 C at 1.36–1.59 Å
C ×8 at 0.3167 0.4465 0.8526; neighbours 3 C at 1.37–1.42 Å
C ×8 at 0.7285 0.2129 0.3339; neighbours 4 C at 1.50–1.64 Å
C ×8 at 0.6915 0.9572 0.8254; neighbours 3 C at 1.43–1.49 Å
C ×8 at 0.1796 0.1180 0.6206; neighbours 3 C at 1.35–1.45 Å
C ×8 at 0.1955 0.8597 0.4281; neighbours 3 C at 1.38–1.50 Å
C ×8 at 0.5709 0.7493 0.3749; neighbours 3 C at 1.37–1.53 Å
C ×4 at 0.2926 0.6783 0.0000; neighbours 3 C at 1.35–1.45 Å
C ×8 at 0.6434 0.4731 0.0737; neighbours 3 C at 1.37–1.41 Å
C ×8 at 0.7331 0.8766 0.7406; neighbours 3 C at 1.35–1.52 Å
C ×8 at 0.2299 0.4494 0.7238; neighbours 3 C at 1.42–1.51 Å
C ×8 at 0.5800 0.9124 0.9300; neighbours 3 C at 1.34–1.50 Å
C ×8 at 0.8635 0.2853 0.7349; neighbours 4 C at 1.52–1.64 Å
C ×4 at 0.6715 0.7562 0.5000; neighbours 3 C at 1.35–1.45 Å
C ×8 at 0.4973 0.8365 0.1553; neighbours 3 C at 1.36–1.55 Å
C ×8 at 0.5882 0.2534 0.5794; neighbours 3 C at 1.37–1.52 Å
Volume 9.1 Å³ per formula unit, formation energy 0.52 eV per formula unit